Crystal structures of Sr3N2 (computed, machine-learned potential, ±0.8 kcal/mol)

a) Immm, 121.3 Å³ per formula unit, relative energy 9.3 kcal/mol; a = 3.837 Å, b = 5.224 Å, c = 12.106 Å
   Sr (0.000, 0.500, 0.000): 4 N at 2.70 Å
   Sr (0.000, 0.500, 0.704): 4 N at 2.56–2.67 Å
   N (0.000, 0.000, 0.657): 6 Sr at 2.56–2.70 Å
b) Ia-3, 114.3 Å³ per formula unit, relative energy 0.0 kcal/mol; a = 12.228 Å
   Sr (0.155, 0.617, 0.110): 4 N at 2.63 Å
   N (0.000, 0.250, 0.958): 6 Sr at 2.63 Å
   N (0.750, 0.250, 0.750): 6 Sr at 2.63 Å

---

Reactions of solids, 0 K

Sr3N2 + 3 CrN ⟶ Sr3Cr3N5   -0.76 ± 0.4 eV
3 KF + 2 ZnF2 ⟶ K3Zn2F7   -1.10 ± 0.09 eV
4 Li2O + SiO2 ⟶ Li8SiO6   -2.09 ± 0.2 eV
5 B2O3 + 3 Sc2O3 ⟶ 2 Sc3B5O12   -3.10 ± 0.7 eV
TiO2 + 4 SnO2 ⟶ TiSn4O10   0.30 ± 0.2 eV
SrI2 + 3 BaI2 ⟶ Ba3SrI8   0.35 ± 0.09 eV
CaF2 + 2 TiF4 ⟶ CaTi2F10   -0.01 ± 0.09 eV
Sb2S3 + 3 Tl2S ⟶ 2 Tl3SbS3   -0.59 ± 0.3 eV

---

Sr3N2 + 2 LuBr3 → 3 SrBr2 + 2 LuN   −258 ± 10 kcal/mol
AlBr3 + YN → AlN + YBr3   −67 ± 5 kcal/mol
2 K3N + 3 ZnBr2 → 6 KBr + Zn3N2   −420 ± 13 kcal/mol

---

Crystal structures of SrN (±7 meV/atom)

1) C2/m, 42.6 Å³ per formula unit, energy above the lowest 0 meV/atom; a = 13.481 Å, b = 3.777 Å, c = 6.715 Å, β = 94.7 °
   Sr (0.147, 0.500, 0.906): 7 N at 2.59–2.98 Å
   Sr (0.348, 0.500, 0.607): 4 N at 2.56–2.62 Å
   N (0.477, 0.500, 0.919): 1 N at 1.21 Å, 5 Sr at 2.61–2.98 Å
   N (0.253, 0.500, 0.250): 6 Sr at 2.56–2.62 Å
2) Fm-3m, 38.1 Å³ per formula unit, energy above the lowest 456 meV/atom; a = 5.341 Å
   Sr (0.000, 0.000, 0.500): 6 N at 2.67 Å
   N (0.000, 0.000, 0.000): 6 Sr at 2.67 Å

---

Sr3LN3 in P6_3/m (No. 176): L = Co, Rh and Ir (±1.2 kcal/mol per atom)

| compound | a (Å) | c (Å) | volume per formula unit (Å³) | energy of formation (kcal/mol) |
| --- | --- | --- | --- | --- |
| Sr3CoN3 | 7.608 | 5.251 | 131.6 | -89 |
| Sr3RhN3 | 7.623 | 5.298 | 133.3 | -74 |
| Sr3IrN3 | 7.655 | 5.279 | 134.0 | -80 |

---

Reactions of solids, 0 K

2 Sr3N2 + 3 ZrBr4 = 6 SrBr2 + Zr3N4
Formation energies (kcal/mol): Sr3N2 -68.35; ZrBr4 -166.56; SrBr2 -169.71; Zr3N4 -271.74.
ΔE = 6×(-169.71) + 1×(-271.74) − 2×(-68.35) − 3×(-166.56) ≈ -654 ± 20 kcal/mol

3 SrF2 + Y2Te3 = 3 SrTe + 2 YF3
Formation energies (kcal/mol): SrF2 -294.4; Y2Te3 -194.0; SrTe -93.2; YF3 -414.5.
ΔE = 3×(-93.2) + 2×(-414.5) − 3×(-294.4) − 1×(-194.0) ≈ -31 ± 10 kcal/mol

LaBr3 + NdI3 = LaI3 + NdBr3
Formation energies (kcal/mol): LaBr3 -211.5; NdI3 -141.9; LaI3 -160.9; NdBr3 -201.2.
ΔE = 1×(-160.9) + 1×(-201.2) − 1×(-211.5) − 1×(-141.9) ≈ -9 ± 1.3 kcal/mol

3 KI + ScN = K3N + ScI3
Formation energies (kcal/mol): KI -78.6; ScN -98.5; K3N 44.4; ScI3 -119.8.
ΔE = 1×(44.4) + 1×(-119.8) − 3×(-78.6) − 1×(-98.5) ≈ 259 ± 6 kcal/mol

2 Mg3N2 + 3 HfCl4 = 6 MgCl2 + Hf3N4
Formation energies (kcal/mol): Mg3N2 -105; HfCl4 -240; MgCl2 -154; Hf3N4 -285.
ΔE = 6×(-154) + 1×(-285) − 2×(-105) − 3×(-240) = -279 ± 20 kcal/mol

4 Li3N + 3 HfCl4 = 12 LiCl + Hf3N4
Formation energies (kcal/mol): Li3N -40; HfCl4 -240; LiCl -98; Hf3N4 -285.
ΔE = 12×(-98) + 1×(-285) − 4×(-40) − 3×(-240) = -581 ± 20 kcal/mol

---

Sr3N2 + Y2O3 ⟶ 3 SrO + 2 YN   -313 ± 30 kJ/mol
3 BeTe + Gd2O3 ⟶ 3 BeO + Gd2Te3   -460 ± 30 kJ/mol
2 KCl + MgBr2 ⟶ 2 KBr + MgCl2   -32 ± 5 kJ/mol
3 CdO + 2 LaN ⟶ Cd3N2 + La2O3   -249 ± 30 kJ/mol

---

Sr3N2 + 2 GaF3 ⟶ 3 SrF2 + 2 GaN
Formation energies (kJ/mol): Sr3N2 -286.0; GaF3 -1135.1; SrF2 -1231.9; GaN -131.9.
ΔE = 3×(-1231.9) + 2×(-131.9) − 1×(-286.0) − 2×(-1135.1) ≈ -1403 ± 40 kJ/mol

2 Zn3N2 + 3 HfS2 ⟶ 6 ZnS + Hf3N4
Formation energies (kJ/mol): Zn3N2 -23.1; HfS2 -515.1; ZnS -201.9; Hf3N4 -1191.0.
ΔE = 6×(-201.9) + 1×(-1191.0) − 2×(-23.1) − 3×(-515.1) ≈ -811 ± 60 kJ/mol

---

Sr3N2 + 2 YF3 ⟶ 3 SrF2 + 2 YN   -685 ± 40 kJ/mol
3 Ag2O + 2 AlBr3 ⟶ 6 AgBr + Al2O3   -1149 ± 30 kJ/mol
Gd2Te3 + 2 LuCl3 ⟶ 2 GdCl3 + Lu2Te3   -95 ± 40 kJ/mol
Li3N + ScBr3 ⟶ 3 LiBr + ScN   -567 ± 30 kJ/mol
SrI2 + BaF2 ⟶ SrF2 + BaI2   -60 ± 4 kJ/mol
3 Li2Te + 2 ScBr3 ⟶ 6 LiBr + Sc2Te3   -293 ± 50 kJ/mol

---

Sr3N2 + Lu2Te3 = 3 SrTe + 2 LuN   -897 ± 30 kJ/mol
3 CaO + 2 LuI3 = 3 CaI2 + Lu2O3   -508 ± 20 kJ/mol